Relaxed crystal structures (computed, ±6 kJ/mol per atom)

### Pu4Mn
Space group Fd-3m (No. 227), 40 atoms in the conventional cell, origin choice 2
Cell: a = 10.020 Å
Pu ×32 at 0.7638 0.7638 0.2638; neighbours 4 Mn at 2.41–4.20 Å, 12 Pu at 3.15–3.93 Å
Mn ×8 at 0.8750 0.3750 0.3750; neighbours 16 Pu at 2.41–4.20 Å
Volume 125.8 Å³ per formula unit, formation energy 221 kJ/mol

### PuMn2
Space group Fd-3m (No. 227), 24 atoms in the conventional cell, origin choice 2
Cell: a = 7.447 Å
Pu ×8 at 0.6250 0.6250 0.1250; neighbours 12 Mn at 3.09 Å, 4 Pu at 3.22 Å
Mn ×16 at 0.7500 0.0000 0.2500; neighbours 6 Mn at 2.63 Å, 6 Pu at 3.09 Å
Volume 51.6 Å³ per formula unit, formation energy -6 kJ/mol

### PuMn3
Space group P6_3/mmc (No. 194), 8 atoms in the conventional cell
Cell: a = 5.737 Å, c = 4.710 Å
Pu ×2 at 0.3333 0.6667 0.7500; neighbours 12 Mn at 2.87–2.93 Å, 6 Pu at 4.06 Å
Mn ×6 at 0.1586 0.3172 0.2500; neighbours 8 Mn at 2.73–3.01 Å, 4 Pu at 2.87–2.93 Å
Volume 67.1 Å³ per formula unit, formation energy 60 kJ/mol

### Rb2MnSb2
Space group C2/m (No. 12), 10 atoms in the conventional cell
Cell: a = 7.534 Å, b = 4.357 Å, c = 11.787 Å, β = 92.14 °
Rb ×4 at 0.1498 0.0000 0.6896; neighbours 3 Sb at 3.54 Å, 9 Rb at 4.35–5.25 Å, 3 Mn at 4.43 Å
Mn ×2 at 0.5000 0.0000 0.0000; neighbours 6 Sb at 2.77 Å, 6 Rb at 4.43 Å
Sb ×4 at 0.1722 0.0000 0.0986; neighbours 3 Mn at 2.77 Å, 3 Rb at 3.54 Å
Volume 193.3 Å³ per formula unit, formation energy -85 kJ/mol

Relaxed crystal structures (±0.03 eV/atom)

RbMnSe2
Space group I-4m2 (No. 119), 8 atoms in the conventional cell
Cell: a = 3.867 Å, c = 14.720 Å
Rb ×2 at 0.0000 0.0000 0.5000; neighbours 8 Se at 3.48 Å
Mn ×2 at 0.5000 0.0000 0.7500; neighbours 4 Se at 2.46 Å
Se ×4 at 0.5000 0.5000 0.6462; neighbours 2 Mn at 2.46 Å, 4 Rb at 3.48 Å
Volume 110.1 Å³ per formula unit, formation energy -0.915 eV/atom

Rb2Mn3Se4
Space group Ibam (No. 72), 36 atoms in the conventional cell
Cell: a = 6.083 Å, b = 11.719 Å, c = 14.111 Å
Rb ×8 at 0.2339 0.1209 0.0000; neighbours 8 Se at 3.53–3.70 Å
Mn ×8 at 0.5000 0.2688 0.2500; neighbours 4 Se at 2.53–2.59 Å
Mn ×4 at 0.0000 0.5000 0.2500; neighbours 4 Se at 2.55 Å
Se ×16 at 0.2245 0.3680 0.8566; neighbours 3 Mn at 2.53–2.59 Å, 4 Rb at 3.53–3.70 Å
Volume 251.5 Å³ per formula unit, formation energy -1.193 eV/atom

Rb2MnTe2
Space group Ibam (No. 72), 20 atoms in the conventional cell
Cell: a = 7.607 Å, b = 14.572 Å, c = 6.998 Å
Rb ×8 at 0.3272 0.6449 0.5000; neighbours 6 Te at 3.64–4.01 Å, 2 Mn at 3.70 Å, 9 Rb at 4.38–5.48 Å
Mn ×4 at 0.5000 0.0000 0.7500; neighbours 4 Te at 2.76 Å, 2 Mn at 3.50 Å, 4 Rb at 3.70 Å
Te ×8 at 0.6951 0.8942 0.0000; neighbours 2 Mn at 2.76 Å, 6 Rb at 3.64–4.01 Å
Volume 193.9 Å³ per formula unit, formation energy -1.087 eV/atom